Crystal structures (calculated, machine-learned potential, ±5 kJ/mol per atom)

### Sc5Ge3
Space group P6_3/mcm (No. 193), 16 atoms in the conventional cell
Cell: a = 7.904 Å, c = 5.856 Å
Sc ×4 at 0.3333 0.6667 0.0000; neighbours 6 Ge at 2.84 Å, 8 Sc at 2.93–3.40 Å
Sc ×6 at 0.2400 0.0000 0.2500; neighbours 5 Ge at 2.72–3.17 Å, 10 Sc at 3.29–3.49 Å
Ge ×6 at 0.6054 0.0000 0.2500; neighbours 9 Sc at 2.72–3.17 Å
Volume 158.4 Å³ per formula unit, formation energy -702 kJ/mol
Same arrangement of atoms: Y5Si3, Hf5Ge3, Ce5Sn3, Er5Ga3

### Sc5Pt9Si7
Space group P-6 (No. 174), 21 atoms in the conventional cell
Cell: a = 9.913 Å, c = 3.863 Å
Sc ×1 at 0.3333 0.6667 0.5000; neighbours 6 Si at 2.90 Å, 12 Pt at 3.18–3.71 Å, 2 Sc at 3.86 Å
Sc ×1 at 0.6667 0.3333 0.0000; neighbours 6 Si at 2.98 Å, 9 Pt at 3.09–3.40 Å, 5 Sc at 3.76–3.86 Å
Sc ×3 at 0.2284 0.1244 0.0000; neighbours 5 Si at 2.75–2.80 Å, 7 Pt at 2.90–3.01 Å, 5 Sc at 3.40–3.86 Å
Si ×3 at 0.5727 0.8566 0.0000; neighbours 6 Pt at 2.33–2.75 Å, 3 Sc at 2.77–2.90 Å
Si ×3 at 0.8857 0.3137 0.5000; neighbours 5 Pt at 2.34–2.51 Å, 4 Sc at 2.80–2.98 Å
Si ×1 at 0.0000 0.0000 0.5000; neighbours 3 Pt at 2.46 Å, 6 Sc at 2.75 Å
Pt ×3 at 0.5508 0.6029 0.0000; neighbours 4 Si at 2.33–2.46 Å, 4 Pt at 2.83–2.89 Å, 4 Sc at 2.96–3.40 Å
Pt ×3 at 0.6471 0.0807 0.5000; neighbours 4 Si at 2.34–2.75 Å, 3 Pt at 2.80–2.89 Å, 5 Sc at 2.90–3.71 Å
Pt ×3 at 0.7144 0.8377 0.5000; neighbours 4 Si at 2.45–2.51 Å, 3 Pt at 2.80–2.83 Å, 5 Sc at 2.93–3.28 Å
Volume 328.8 Å³ per formula unit, formation energy -2222 kJ/mol

### In
Space group R-3m (No. 166), 9 atoms in the conventional cell
Cell: a = 3.294 Å, c = 24.418 Å
In ×3 at 0.6667 0.3333 0.3333; neighbours 12 In at 3.29–3.31 Å
In ×6 at 0.6667 0.3333 0.1110; neighbours 12 In at 3.29–3.32 Å
Volume 25.5 Å³ per formula unit, formation energy 1 kJ/mol
Same arrangement of atoms: Tl, Rb, Ac, Pr

### Na5Li3V8O24
Space group C2 (No. 5), 80 atoms in the conventional cell
Cell: a = 10.220 Å, b = 9.061 Å, c = 11.643 Å, β = 109.59 °
Na ×2 at 0.5000 0.7899 0.5000; neighbours 6 O at 2.33–2.52 Å
Na ×4 at 0.5103 0.2062 0.7459; neighbours 7 O at 2.32–3.04 Å
Na ×2 at 0.5000 0.7928 0.0000; neighbours 6 O at 2.34–2.61 Å
Na ×2 at 0.5000 0.4139 0.0000; neighbours 6 O at 2.25–2.36 Å
Li ×2 at 0.5000 0.4179 0.5000; neighbours 6 O at 2.14–2.21 Å
Li ×4 at 0.4998 0.5870 0.7440; neighbours 6 O at 2.11–2.25 Å
V ×4 at 0.7096 0.0947 0.5015; neighbours 4 O at 1.64–1.80 Å
V ×4 at 0.7111 0.9037 0.7466; neighbours 4 O at 1.64–1.80 Å
V ×4 at 0.7143 0.0894 0.0025; neighbours 4 O at 1.63–1.80 Å
V ×4 at 0.7094 0.9108 0.2523; neighbours 4 O at 1.64–1.80 Å
O ×4 at 0.8817 0.0951 0.5514; neighbours 1 V at 1.66 Å, 2 Li at 2.16–2.21 Å, 1 Na at 2.33 Å
O ×4 at 0.8821 0.8984 0.7885; neighbours 1 V at 1.65 Å, 1 Li at 2.25 Å, 2 Na at 2.33–2.36 Å
O ×4 at 0.8853 0.0998 0.0609; neighbours 1 V at 1.65 Å, 1 Li at 2.18 Å, 2 Na at 2.30–2.34 Å
O ×4 at 0.6487 0.2636 0.4777; neighbours 1 V at 1.64 Å, 1 Li at 2.14 Å, 1 Na at 2.62 Å
O ×4 at 0.6398 0.0038 0.6059; neighbours 2 V at 1.80 Å, 2 Na at 2.48–3.04 Å
O ×4 at 0.8813 0.9090 0.3040; neighbours 1 V at 1.65 Å, 2 Li at 2.20 Å, 1 Na at 2.32 Å
O ×4 at 0.6455 0.7369 0.7182; neighbours 1 V at 1.64 Å, 1 Li at 2.11 Å, 1 Na at 2.52 Å
O ×4 at 0.6539 0.9905 0.8603; neighbours 2 V at 1.80 Å, 1 Na at 2.54 Å
O ×4 at 0.6530 0.2560 0.9666; neighbours 1 V at 1.63 Å, 2 Na at 2.25–2.53 Å
O ×4 at 0.6416 0.0029 0.1070; neighbours 2 V at 1.80 Å, 1 Na at 2.46 Å
O ×4 at 0.6486 0.7417 0.2275; neighbours 1 V at 1.64 Å, 1 Li at 2.17 Å, 1 Na at 2.61 Å
O ×4 at 0.6401 0.0033 0.3563; neighbours 2 V at 1.80 Å, 1 Na at 2.44 Å
Volume 507.9 Å³ per formula unit, formation energy -9317 kJ/mol

### BaHIO
Space group Pnma (No. 62), 16 atoms in the conventional cell
Cell: a = 7.924 Å, b = 4.457 Å, c = 11.027 Å
Ba ×4 at 0.6887 0.7500 0.4169; neighbours 3 O at 2.61 Å, 5 I at 3.64–3.67 Å
H ×4 at 0.7833 0.7500 0.0975; neighbours 1 O at 0.96 Å
I ×4 at 0.5320 0.2500 0.1795; neighbours 5 Ba at 3.64–3.67 Å
O ×4 at 0.8669 0.7500 0.0342; neighbours 1 H at 0.96 Å, 3 Ba at 2.61 Å
Volume 97.4 Å³ per formula unit, formation energy -819 kJ/mol

### KTi6O12
Space group C2 (No. 5), 76 atoms in the conventional cell
Cell: a = 14.294 Å, b = 8.849 Å, c = 10.122 Å, β = 134.65 °
K ×2 at 0.0000 0.7205 0.0000; neighbours 12 O at 2.81–3.44 Å
K ×2 at 0.5000 0.7810 0.0000; neighbours 12 O at 2.79–3.46 Å
Ti ×4 at 0.8289 0.5043 0.1764; neighbours 6 O at 1.90–2.03 Å
Ti ×4 at 0.3521 0.1660 0.5181; neighbours 6 O at 1.88–2.02 Å
Ti ×4 at 0.1441 0.3324 0.4790; neighbours 6 O at 1.87–2.08 Å
Ti ×4 at 0.1649 0.8353 0.8156; neighbours 6 O at 1.96–2.06 Å, 1 Ti at 2.88 Å
Ti ×4 at 0.3310 0.6612 0.1799; neighbours 6 O at 1.92–2.01 Å, 1 Ti at 2.88 Å
Ti ×4 at 0.3499 0.4981 0.5205; neighbours 6 O at 1.90–2.00 Å
O ×4 at 0.7067 0.3341 0.0487; neighbours 3 Ti at 1.95–1.99 Å, 1 K at 2.82 Å
O ×4 at 0.3354 0.9996 0.3759; neighbours 3 Ti at 1.95 Å
O ×4 at 0.9606 0.3327 0.2951; neighbours 3 Ti at 1.87–2.03 Å, 1 K at 3.44 Å
O ×4 at 0.9627 0.6616 0.2961; neighbours 3 Ti at 1.88–2.02 Å, 1 K at 3.43 Å
O ×4 at 0.6555 0.3329 0.3616; neighbours 3 Ti at 1.92–2.08 Å, 1 K at 2.81 Å
O ×4 at 0.1561 0.4992 0.3626; neighbours 3 Ti at 1.96–2.00 Å, 2 K at 3.27–3.28 Å
O ×4 at 0.1568 0.1677 0.3629; neighbours 3 Ti at 1.95–2.02 Å, 1 K at 2.82 Å
O ×4 at 0.6659 0.3331 0.6234; neighbours 3 Ti at 1.95 Å, 1 K at 3.46 Å
O ×4 at 0.1990 0.5053 0.0438; neighbours 3 Ti at 1.93–2.05 Å, 2 K at 3.18–3.23 Å
O ×4 at 0.2012 0.1615 0.0447; neighbours 3 Ti at 1.90–2.06 Å, 1 K at 2.79 Å
O ×4 at 0.3318 0.6671 0.3729; neighbours 3 Ti at 1.94–2.00 Å, 1 K at 3.44 Å
O ×4 at 0.4632 0.5065 0.2988; neighbours 3 Ti at 1.90–2.00 Å
Volume 227.7 Å³ per formula unit, formation energy -5854 kJ/mol

### Ti2TaN3
Space group P-62m (No. 189), 6 atoms in the conventional cell
Cell: a = 5.101 Å, c = 2.819 Å
Ta ×1 at 0.0000 0.0000 0.5000; neighbours 3 N at 2.02 Å, 2 Ta at 2.82 Å
Ti ×2 at 0.6667 0.3333 0.0000; neighbours 6 N at 2.11 Å, 2 Ti at 2.82 Å
N ×3 at 0.3960 0.3960 0.5000; neighbours 1 Ta at 2.02 Å, 4 Ti at 2.11 Å
Volume 63.5 Å³ per formula unit, formation energy -787 kJ/mol

### Nd3Al11
Space group Immm (No. 71), 28 atoms in the conventional cell
Cell: a = 4.336 Å, b = 10.047 Å, c = 12.802 Å
Nd ×2 at 0.0000 0.0000 0.0000; neighbours 16 Al at 3.28–3.62 Å, 4 Nd at 4.06–4.34 Å
Nd ×4 at 0.0000 0.0000 0.3170; neighbours 16 Al at 3.16–3.73 Å, 4 Nd at 4.06–4.68 Å
Al ×2 at 0.5000 0.0000 0.5000; neighbours 4 Al at 2.88 Å, 4 Nd at 3.19 Å
Al ×4 at 0.0000 0.7886 0.5000; neighbours 6 Al at 2.64–2.81 Å, 4 Nd at 3.16–3.62 Å
Al ×8 at 0.5000 0.1291 0.8365; neighbours 5 Al at 2.59–2.71 Å, 5 Nd at 3.20–3.73 Å
Al ×8 at 0.5000 0.2258 0.6390; neighbours 6 Al at 2.63–2.88 Å, 4 Nd at 3.19–3.58 Å
Volume 278.9 Å³ per formula unit, formation energy -575 kJ/mol

* * *

Crystal structures (±0.05 eV/atom)

### FeSnO3
Space group Pnma (No. 62), 20 atoms in the conventional cell
Cell: a = 5.361 Å, b = 7.693 Å, c = 5.333 Å
Fe ×4 at 0.9632 0.7500 0.0074; neighbours 4 O at 2.05–2.13 Å
Sn ×4 at 0.0000 0.0000 0.5000; neighbours 6 O at 2.03–2.08 Å
O ×4 at 0.9178 0.2500 0.6227; neighbours 2 Fe at 2.07–2.13 Å, 2 Sn at 2.08 Å
O ×8 at 0.6741 0.5655 0.6697; neighbours 2 Sn at 2.03–2.06 Å, 1 Fe at 2.05 Å
Volume 55.0 Å³ per formula unit, formation energy -1.713 eV/atom

### Ta2MoRu
Space group Fm-3m (No. 225), 16 atoms in the conventional cell
Cell: a = 6.344 Å
Ta ×8 at 0.2500 0.7500 0.2500; neighbours 4 Ru at 2.75 Å, 4 Mo at 2.75 Å, 6 Ta at 3.17 Å
Mo ×4 at 0.0000 0.0000 0.0000; neighbours 8 Ta at 2.75 Å, 6 Ru at 3.17 Å
Ru ×4 at 0.0000 0.0000 0.5000; neighbours 8 Ta at 2.75 Å, 6 Mo at 3.17 Å
Volume 63.8 Å³ per formula unit, formation energy -0.396 eV/atom
Same arrangement of atoms: PdPtZn2, MgNi2Sn, Rh2ZnCd, MgPd2Au